# Crystal structure (calculated, ±3 kJ/mol per atom)

### Ho4In5S13
Space group Pbam (No. 55), 44 atoms in the conventional cell
Cell: a = 11.805 Å, b = 20.978 Å, c = 3.810 Å
Ho ×4 at 0.6787 0.3407 0.5000; neighbours 8 S at 2.74–3.15 Å
Ho ×4 at 0.5205 0.1724 0.5000; neighbours 8 S at 2.79–3.63 Å
In ×2 at 0.5000 0.5000 0.5000; neighbours 6 S at 2.47–2.70 Å
In ×4 at 0.8456 0.4908 0.0000; neighbours 6 S at 2.55–2.64 Å
In ×4 at 0.8426 0.1666 0.0000; neighbours 5 S at 2.44–3.29 Å
S ×4 at 0.8547 0.3653 0.0000; neighbours 1 In at 2.63 Å, 4 Ho at 2.84–2.86 Å
S ×4 at 0.5899 0.2614 0.0000; neighbours 4 Ho at 2.74–2.79 Å, 1 In at 3.29 Å
S ×4 at 0.5039 0.4085 0.0000; neighbours 3 In at 2.47–2.70 Å, 2 Ho at 3.15 Å
S ×4 at 0.7046 0.4747 0.5000; neighbours 3 In at 2.47–2.55 Å, 1 Ho at 2.83 Å
S ×4 at 0.8396 0.2391 0.5000; neighbours 2 In at 2.44 Å, 2 Ho at 2.83–2.85 Å
S ×4 at 0.6567 0.1126 0.0000; neighbours 2 In at 2.47–2.56 Å, 2 Ho at 2.79 Å
S ×2 at 0.0000 0.5000 0.5000; neighbours 4 In at 2.64 Å, 2 Ho at 3.63 Å
Volume 471.7 Å³ per formula unit, formation energy -3076 kJ/mol

# Crystal structure (±1.2 kcal/mol per atom)

Ho5Ir3
Space group P6_3/mcm (No. 193), 16 atoms in the conventional cell
Cell: a = 8.209 Å, c = 6.100 Å
Ho ×4 at 0.6667 0.3333 0.0000; neighbours 6 Ir at 2.96 Å, 11 Ho at 3.05–4.74 Å
Ho ×6 at 0.7423 0.7423 0.7500; neighbours 5 Ir at 2.83–3.24 Å, 10 Ho at 3.45–3.71 Å
Ir ×6 at 0.3913 0.3913 0.7500; neighbours 9 Ho at 2.83–3.24 Å
Volume 178.0 Å³ per formula unit, formation energy -139 kcal/mol